Relaxed crystal structure (computed, ±5 kJ/mol per atom)

MgEuPb
Space group Pnma (No. 62), 12 atoms in the conventional cell
Cell: a = 8.051 Å, b = 4.816 Å, c = 8.842 Å
Eu ×4 at 0.5137 0.7500 0.3112; neighbours 6 Pb at 3.37–4.19 Å, 6 Mg at 3.49–3.79 Å, 6 Eu at 4.12–4.82 Å
Mg ×4 at 0.6481 0.7500 0.9332; neighbours 4 Pb at 2.94–3.04 Å, 6 Eu at 3.49–3.79 Å
Pb ×4 at 0.7737 0.7500 0.6093; neighbours 4 Mg at 2.94–3.04 Å, 6 Eu at 3.37–4.19 Å
Volume 85.7 Å³ per formula unit, formation energy -181 kJ/mol


Relaxed crystal structures (±0.03 eV/atom)

Fe2OF3
Space group Amm2 (No. 38), 12 atoms in the conventional cell
Cell: a = 3.074 Å, b = 6.780 Å, c = 6.539 Å
Fe ×2 at 0.0000 0.0000 0.0275; neighbours 2 O at 1.87 Å, 4 F at 1.99–2.14 Å
Fe ×2 at 0.5000 0.0000 0.4879; neighbours 1 O at 1.94 Å, 5 F at 2.04–2.09 Å
O ×2 at 0.5000 0.0000 0.1913; neighbours 3 Fe at 1.87–1.94 Å
F ×2 at 0.5000 0.0000 0.7995; neighbours 3 Fe at 2.04–2.14 Å
F ×4 at 0.0000 0.2087 0.4969; neighbours 3 Fe at 1.99–2.09 Å
Volume 68.1 Å³ per formula unit, formation energy -2.262 eV/atom

NaBaCeSbO6
Space group Pnnn (No. 48), 40 atoms in the conventional cell, origin choice 2
Cell: a = 8.312 Å, b = 8.318 Å, c = 8.325 Å
Ba ×2 at 0.7500 0.7500 0.7500; neighbours 12 O at 2.78–3.01 Å
Ba ×2 at 0.7500 0.2500 0.2500; neighbours 12 O at 2.74–3.14 Å
Na ×2 at 0.2500 0.2500 0.7500; neighbours 8 O at 2.75–2.89 Å
Na ×2 at 0.2500 0.7500 0.2500; neighbours 4 O at 2.61 Å
Ce ×4 at 0.0000 0.0000 0.0000; neighbours 6 O at 2.20–2.22 Å
Sb ×4 at 0.5000 0.5000 0.5000; neighbours 6 O at 1.98 Å
O ×8 at 0.4777 0.5127 0.7364; neighbours 1 Sb at 1.98 Å, 1 Ce at 2.20 Å, 2 Ba at 2.74–3.01 Å, 1 Na at 2.89 Å
O ×8 at 0.5309 0.7363 0.4978; neighbours 1 Sb at 1.98 Å, 1 Ce at 2.21 Å, 1 Na at 2.75 Å, 2 Ba at 2.78–3.14 Å
O ×8 at 0.7358 0.4689 0.5255; neighbours 1 Sb at 1.99 Å, 1 Ce at 2.22 Å, 1 Na at 2.61 Å, 2 Ba at 2.93–3.00 Å
Volume 143.9 Å³ per formula unit, formation energy -2.711 eV/atom

IrN5Cl3
Space group P-1 (No. 2), 36 atoms in the conventional cell
Cell: a = 6.964 Å, b = 7.271 Å, c = 16.112 Å, α = 77.27 °, β = 89.68 °, γ = 89.74 °
Ir ×2 at 0.6380 0.7762 0.3313; neighbours 4 N at 1.74–1.97 Å
Ir ×2 at 0.8627 0.7790 0.8310; neighbours 4 N at 1.74–1.97 Å
N ×2 at 0.8483 0.7706 0.2711; neighbours 1 Ir at 1.76 Å
N ×2 at 0.6515 0.7741 0.7724; neighbours 1 Ir at 1.76 Å
N ×2 at 0.4337 0.7706 0.2689; neighbours 1 Ir at 1.75 Å
N ×2 at 0.0660 0.7726 0.7671; neighbours 1 Ir at 1.75 Å
N ×2 at 0.6359 0.9684 0.3793; neighbours 1 Ir at 1.74 Å
N ×2 at 0.8657 0.5596 0.9282; neighbours 1 Cl at 1.66 Å, 1 Ir at 1.97 Å
N ×2 at 0.3629 0.4434 0.5715; neighbours 1 Cl at 1.66 Å, 1 Ir at 1.97 Å
N ×2 at 0.1348 0.0286 0.1211; neighbours 1 Ir at 1.74 Å
N ×2 at 0.9026 0.7293 0.5407; neighbours 2 Cl at 1.69 Å
N ×2 at 0.5963 0.7291 0.0409; neighbours 2 Cl at 1.69 Å
Cl ×2 at 0.3732 0.6498 0.5990; neighbours 1 N at 1.66 Å
Cl ×2 at 0.1248 0.6469 0.0993; neighbours 1 N at 1.66 Å
Cl ×2 at 0.6820 0.9184 0.0740; neighbours 1 N at 1.69 Å
Cl ×2 at 0.8683 0.5298 0.6169; neighbours 1 N at 1.70 Å
Cl ×2 at 0.3710 0.4707 0.8831; neighbours 1 N at 1.70 Å
Cl ×2 at 0.1836 0.0808 0.4264; neighbours 1 N at 1.69 Å
Volume 198.9 Å³ per formula unit, formation energy 1.645 eV/atom